# Bond lengths by coordination number (computed, from a machine-learned potential)

| bond | neighbours | average length, median (Å) | average length, middle 80% (Å) | crystals | example |
| --- | --- | --- | --- | --- | --- |
| Sb–F | 3 | 1.95 | 1.94–2.00 | 34 | Sb3NF10 |
| Sb–F | 4 | 2.03 | 1.99–2.07 | 21 | K4SnSb2F14 |
| Sb–F | 5 | 2.04 | 2.01–2.11 | 34 | K2SbF5 |
| Sb–F | 6 | 1.90 | 1.88–2.16 | 257 | AuXe2Sb2F12 |


| bond | neighbours | average length, median (Å) | average length, middle 80% (Å) | crystals | example |
| --- | --- | --- | --- | --- | --- |
| V(III)–F | 6 | 1.93 | 1.92–1.95 | 111 | Li3VF6 |
| V(III)–F | 7 | 2.00 | 1.98–2.01 | 5 | Li2VF5 |


| bond | neighbours | average length, median (Å) | average length, middle 80% (Å) | crystals | example |
| --- | --- | --- | --- | --- | --- |
| Y(III)–Cl | 6 | 2.61 | 2.59–2.63 | 35 | K2NaYCl6 |
| Y(III)–Cl | 7 | 2.72 | 2.70–2.75 | 10 | Ba3Y2Cl12 |